# Crystal structures (computed, ±0.05 eV/atom)

CsNdS2
Space group P6_3/mmc (No. 194), 8 atoms in the conventional cell
Cell: a = 4.177 Å, c = 15.939 Å
Cs ×2 at 0.3333 0.6667 0.2500; neighbours 6 S at 3.47 Å
Nd ×2 at 0.0000 0.0000 0.5000; neighbours 6 S at 2.84 Å
S ×4 at 0.3333 0.6667 0.9062; neighbours 3 Nd at 2.84 Å, 3 Cs at 3.47 Å
Volume 120.4 Å³ per formula unit, formation energy −2.130 eV/atom

---

WP2O7
Space group P-1 (No. 2), 20 atoms in the conventional cell
Cell: a = 6.365 Å, b = 6.476 Å, c = 6.792 Å, α = 88.81 °, β = 62.58 °, γ = 89.52 °
P ×2 at 0.6621 0.6171 0.6609; neighbours 4 O at 1.51–1.57 Å
P ×2 at 0.9223 0.8871 0.2984; neighbours 4 O at 1.45–1.62 Å
W ×2 at 0.9059 0.3900 0.1700; neighbours 6 O at 1.97–2.06 Å, 1 W at 2.48 Å
O ×2 at 0.1879 0.3810 0.2193; neighbours 1 P at 1.51 Å, 1 W at 1.97 Å
O ×2 at 0.8531 0.1289 0.6956; neighbours 1 P at 1.45 Å
O ×2 at 0.1496 0.9154 0.7757; neighbours 1 P at 1.51 Å, 1 W at 2.01 Å
O ×2 at 0.6942 0.8253 0.5260; neighbours 2 P at 1.57–1.60 Å
O ×2 at 0.4034 0.6044 0.8315; neighbours 1 P at 1.52 Å, 1 W at 1.97 Å
O ×2 at 0.9019 0.7073 0.1454; neighbours 1 P at 1.62 Å, 2 W at 2.03–2.06 Å
O ×2 at 0.7275 0.4448 0.4964; neighbours 1 P at 1.51 Å, 1 W at 2.01 Å
Volume 124.2 Å³ per formula unit, formation energy −2.227 eV/atom

---

Ge4As2Te7
Space group P1 (No. 1), 13 atoms in the conventional cell
Cell: a = 4.116 Å, b = 4.188 Å, c = 23.177 Å, α = 94.61 °, β = 90.16 °, γ = 119.08 °
Ge ×1 at 0.0936 0.1888 0.2255; neighbours 4 Te at 2.79–3.10 Å
Ge ×1 at 0.3209 0.6364 0.9257; neighbours 4 Te at 2.79–3.06 Å
Ge ×1 at 0.7046 0.4082 0.0753; neighbours 4 Te at 2.79–3.08 Å
Ge ×1 at 0.9423 0.8715 0.7756; neighbours 5 Te at 2.78–3.07 Å
Te ×1 at 0.1428 0.2944 0.4440; neighbours 2 As at 2.73 Å
Te ×1 at 0.7517 0.5134 0.2966; neighbours 1 As at 2.78 Å, 3 Ge at 2.82–3.10 Å
Te ×1 at 0.2140 0.4296 0.7018; neighbours 3 Ge at 2.78–3.07 Å, 2 As at 2.86–2.95 Å
Te ×1 at 0.8408 0.6794 0.5572; neighbours 3 As at 2.70–2.99 Å
Te ×1 at 0.9725 0.9543 0.9990; neighbours 4 Ge at 2.79–3.08 Å
Te ×1 at 0.5893 0.1861 0.8501; neighbours 4 Ge at 2.79–3.06 Å
Te ×1 at 0.3583 0.7269 0.1480; neighbours 3 Ge at 2.79–2.86 Å
As ×1 at 0.5725 0.1141 0.6239; neighbours 5 Te at 2.70–2.99 Å
As ×1 at 0.4968 0.9970 0.3773; neighbours 3 Te at 2.73–2.78 Å
Volume 347.6 Å³ per formula unit, formation energy −0.033 eV/atom

---

Mg7Si4
Space group P1 (No. 1), 22 atoms in the conventional cell
Cell: a = 5.288 Å, b = 6.035 Å, c = 14.017 Å, α = 82.36 °, β = 86.35 °, γ = 81.07 °
Mg ×1 at 0.3621 0.0692 0.9129; neighbours 2 Si at 2.73–2.82 Å, 9 Mg at 3.03–3.30 Å
Mg ×1 at 0.7251 0.5288 0.6365; neighbours 4 Si at 2.75–3.03 Å, 6 Mg at 3.12–3.46 Å
Mg ×1 at 0.2482 0.4484 0.5091; neighbours 1 Si at 2.74 Å, 11 Mg at 2.97–3.43 Å
Mg ×1 at 0.3488 0.1049 0.6956; neighbours 5 Si at 2.82–3.06 Å, 4 Mg at 3.03–3.46 Å
Mg ×1 at 0.4807 0.5751 0.8462; neighbours 3 Si at 2.74–2.86 Å, 7 Mg at 3.09–3.38 Å
Mg ×1 at 0.2545 0.7976 0.2962; neighbours 3 Si at 2.79–2.81 Å, 8 Mg at 3.05–3.42 Å
Mg ×1 at 0.1601 0.3067 0.3147; neighbours 4 Si at 2.80–2.96 Å, 7 Mg at 3.02–3.22 Å
Mg ×1 at 0.2802 0.9410 0.5012; neighbours 2 Si at 2.78–3.05 Å, 8 Mg at 2.96–3.22 Å
Mg ×1 at 0.8139 0.2654 0.9989; neighbours 4 Si at 2.68–3.11 Å, 8 Mg at 3.01–3.33 Å
Mg ×1 at 0.9282 0.7552 0.9413; neighbours 4 Si at 2.76–3.08 Å, 8 Mg at 3.10–3.34 Å
Mg ×1 at 0.3471 0.1623 0.1211; neighbours 3 Si at 2.76–2.83 Å, 7 Mg at 3.01–3.33 Å
Mg ×1 at 0.4326 0.6603 0.0803; neighbours 4 Si at 2.82–2.98 Å, 8 Mg at 3.08–3.38 Å
Mg ×1 at 0.7639 0.6750 0.4145; neighbours 2 Si at 2.72–2.79 Å, 9 Mg at 3.01–3.36 Å
Mg ×1 at 0.7516 0.1742 0.4693; neighbours 3 Si at 2.75–3.11 Å, 8 Mg at 2.96–3.43 Å
Si ×1 at 0.9376 0.9241 0.1386; neighbours 2 Si at 2.40–2.46 Å, 5 Mg at 2.68–3.08 Å
Si ×1 at 0.0086 0.4184 0.8216; neighbours 2 Si at 2.41 Å, 7 Mg at 2.73–3.06 Å
Si ×1 at 0.2082 0.6156 0.6831; neighbours 2 Si at 2.41–2.45 Å, 6 Mg at 2.74–3.05 Å
Si ×1 at 0.6488 0.4432 0.2669; neighbours 2 Si at 2.41 Å, 6 Mg at 2.79–3.11 Å
Si ×1 at 0.9445 0.5277 0.1325; neighbours 2 Si at 2.40–2.42 Å, 6 Mg at 2.79–2.93 Å
Si ×1 at 0.7927 0.1062 0.7977; neighbours 2 Si at 2.40–2.42 Å, 4 Mg at 2.73–3.11 Å
Si ×1 at 0.8978 0.9577 0.6471; neighbours 2 Si at 2.40–2.45 Å, 5 Mg at 2.75–2.96 Å
Si ×1 at 0.6682 0.0392 0.2782; neighbours 2 Si at 2.41–2.46 Å, 5 Mg at 2.72–2.98 Å
Volume 218.8 Å³ per formula unit, formation energy 0.071 eV/atom

---

Na2Be2O3
Space group P2_1/c (No. 14), 14 atoms in the conventional cell
Cell: a = 4.921 Å, b = 6.888 Å, c = 5.713 Å, β = 108.57 °
Na ×4 at 0.2573 0.3662 0.3881; neighbours 5 O at 2.23–2.98 Å
Be ×4 at 0.2984 0.5199 0.9900; neighbours 3 O at 1.49–1.57 Å
O ×2 at 0.0000 0.5000 0.0000; neighbours 2 Be at 1.49 Å, 4 Na at 2.36–2.98 Å
O ×4 at 0.4223 0.0584 0.2888; neighbours 2 Be at 1.56 Å, 3 Na at 2.23–2.50 Å
Volume 91.8 Å³ per formula unit, formation energy −2.336 eV/atom

---

Th7Te12
Space group P-6 (No. 174), 19 atoms in the conventional cell
Cell: a = 12.406 Å, c = 4.325 Å
Th ×3 at 0.3911 0.4979 0.0000; neighbours 8 Te at 3.12–3.33 Å, 5 Th at 4.32–4.78 Å
Th ×3 at 0.2132 0.0450 0.5000; neighbours 8 Te at 3.11–3.37 Å, 4 Th at 4.18–4.32 Å
Th ×1 at 0.6667 0.3333 0.0000; neighbours 9 Te at 3.13–3.43 Å, 5 Th at 4.32–4.78 Å
Te ×3 at 0.4103 0.0860 0.0000; neighbours 4 Th at 3.11–3.13 Å
Te ×3 at 0.1609 0.2033 0.0000; neighbours 5 Th at 3.20–3.33 Å
Te ×3 at 0.5333 0.7214 0.5000; neighbours 5 Th at 3.19–3.37 Å
Te ×3 at 0.8834 0.5463 0.5000; neighbours 5 Th at 3.29–3.43 Å
Volume 576.4 Å³ per formula unit, formation energy −1.484 eV/atom